## Relaxed crystal structures (computed, ±1.2 kcal/mol per atom)

Li2CoAlO4
Space group P2_1/c (No. 14), 32 atoms in the conventional cell
Cell: a = 5.031 Å, b = 10.735 Å, c = 8.010 Å, β = 128.56 °
Li ×4 at 0.6734 0.1653 0.9868
Li ×4 at 0.4634 0.9225 0.7597
Al ×4 at 0.0769 0.5870 0.7599
Co ×4 at 0.1711 0.3316 0.9888
O ×4 at 0.1763 0.6648 0.9858
O ×4 at 0.2578 0.1668 0.9726
O ×4 at 0.0380 0.9311 0.7503
O ×4 at 0.4400 0.5917 0.7728
Volume 84.6 Å³ per formula unit, formation energy -423 kcal/mol

Au2O3
Space group Fdd2 (No. 43), 40 atoms in the conventional cell
Cell: a = 10.441 Å, b = 12.743 Å, c = 3.861 Å
Au ×16 at 0.6329 0.4544 0.7440
O ×8 at 0.5000 0.5000 0.0659
O ×16 at 0.7318 0.5822 0.8766
Volume 64.2 Å³ per formula unit, formation energy -7 kcal/mol

V6AlGa
Space group Pm-3 (No. 200), 8 atoms in the conventional cell
Cell: a = 4.806 Å
Al ×1 at 0.0000 0.0000 0.0000
V ×6 at 0.5000 0.0000 0.2492
Ga ×1 at 0.5000 0.5000 0.5000
Volume 111.0 Å³ per formula unit, formation energy -33 kcal/mol
Same arrangement of atoms: V6SiGe, V6SiC, Nb6AlSi, Mo6RuOs